# Crystal structures (computed, machine-learned potential, ±1.2 kcal/mol per atom)

NiNb2O6
Space group Pbcn (No. 60), 36 atoms in the conventional cell
Cell: a = 13.984 Å, b = 5.667 Å, c = 5.006 Å
Nb ×8 at 0.3409 0.1814 0.7553; neighbours 6 O at 1.81–2.25 Å
Ni ×4 at 0.0000 0.1550 0.7500; neighbours 6 O at 2.04–2.06 Å
O ×8 at 0.2562 0.8790 0.9225; neighbours 3 Nb at 1.95–2.25 Å
O ×8 at 0.9211 0.8842 0.9106; neighbours 1 Nb at 1.81 Å, 2 Ni at 2.04–2.05 Å
O ×8 at 0.9062 0.3915 0.9218; neighbours 2 Nb at 1.90–2.08 Å, 1 Ni at 2.06 Å
Volume 99.2 Å³ per formula unit, formation energy -526 kcal/mol

Mg4TbCu
Space group Cmmm (No. 65), 48 atoms in the conventional cell
Cell: a = 13.462 Å, b = 20.190 Å, c = 3.892 Å
Tb ×4 at 0.3010 0.0000 0.5000; neighbours 4 Cu at 2.94 Å, 9 Mg at 3.31–4.05 Å, 4 Tb at 3.78–3.89 Å
Tb ×4 at 0.5000 0.1318 0.5000; neighbours 4 Cu at 2.95 Å, 9 Mg at 3.30–4.10 Å, 4 Tb at 3.78–3.89 Å
Mg ×8 at 0.6177 0.2435 0.0000; neighbours 1 Cu at 2.83 Å, 7 Mg at 3.08–3.17 Å, 2 Tb at 3.37 Å
Mg ×4 at 0.5000 0.3351 0.5000; neighbours 11 Mg at 3.12–3.33 Å, 1 Tb at 4.10 Å
Mg ×8 at 0.8681 0.9204 0.0000; neighbours 1 Cu at 2.85 Å, 7 Mg at 3.06–3.21 Å, 2 Tb at 3.40 Å
Mg ×8 at 0.7553 0.8309 0.5000; neighbours 2 Cu at 2.65 Å, 8 Mg at 3.06–3.29 Å, 2 Tb at 3.50–3.52 Å
Mg ×2 at 0.5000 0.0000 0.0000; neighbours 4 Cu at 3.04 Å, 8 Tb at 3.30 Å
Mg ×2 at 0.5000 0.5000 0.5000; neighbours 10 Mg at 3.09–3.33 Å, 2 Tb at 4.05 Å
Cu ×8 at 0.3396 0.8939 0.0000; neighbours 5 Mg at 2.65–3.04 Å, 4 Tb at 2.94 Å
Volume 132.2 Å³ per formula unit, formation energy -16 kcal/mol

Li3Tb3Te2O12
Space group Ia-3d (No. 230), 160 atoms in the conventional cell
Cell: a = 12.283 Å
Li ×24 at 0.8750 0.5000 0.7500; neighbours 4 O at 1.88 Å
Tb ×24 at 0.6250 0.5000 0.7500; neighbours 8 O at 2.36–2.46 Å
Te ×16 at 0.5000 0.5000 0.5000; neighbours 6 O at 1.92 Å
O ×96 at 0.6051 0.6976 0.7767; neighbours 1 Li at 1.88 Å, 1 Te at 1.92 Å, 2 Tb at 2.36–2.46 Å
Volume 231.6 Å³ per formula unit, formation energy -1213 kcal/mol

BeY2AlBO7
Space group P2_12_12_1 (No. 19), 48 atoms in the conventional cell
Cell: a = 7.214 Å, b = 7.476 Å, c = 9.600 Å
Y ×4 at 0.4034 0.2977 0.7101; neighbours 9 O at 2.28–2.64 Å
Y ×4 at 0.0832 0.8027 0.7773; neighbours 8 O at 2.10–3.13 Å
Be ×4 at 0.8749 0.8550 0.4419; neighbours 4 O at 1.55–1.72 Å
Al ×4 at 0.2200 0.0088 0.5365; neighbours 4 O at 1.71–1.78 Å
B ×4 at 0.2143 0.4897 0.4357; neighbours 3 O at 1.34–1.42 Å
O ×4 at 0.3536 0.6113 0.8320; neighbours 1 B at 1.34 Å, 3 Y at 2.28–2.64 Å
O ×4 at 0.8693 0.3222 0.5070; neighbours 1 Al at 1.71 Å, 2 Y at 2.10–2.28 Å
O ×4 at 0.3356 0.8307 0.6232; neighbours 1 Be at 1.55 Å, 1 Al at 1.78 Å, 2 Y at 2.36–2.48 Å
O ×4 at 0.1242 0.0937 0.6940; neighbours 1 Al at 1.78 Å, 3 Y at 2.18–2.53 Å
O ×4 at 0.5649 0.5468 0.5984; neighbours 1 Be at 1.60 Å, 1 Al at 1.76 Å, 2 Y at 2.44–2.64 Å
O ×4 at 0.7007 0.0103 0.4205; neighbours 1 B at 1.38 Å, 1 Be at 1.72 Å, 3 Y at 2.40–3.13 Å
O ×4 at 0.3253 0.6346 0.3897; neighbours 1 B at 1.42 Å, 1 Be at 1.66 Å, 2 Y at 2.44–2.50 Å
Volume 129.4 Å³ per formula unit, formation energy -934 kcal/mol

---

# Crystal structures (±0.7 kcal/mol per atom)

MgCo5Fe3O16
Space group Cm (No. 8), 50 atoms in the conventional cell
Cell: a = 9.689 Å, b = 5.614 Å, c = 8.606 Å, β = 90.23 °
Mg ×2 at 0.3329 0.0000 0.8790; neighbours 4 O at 1.88–1.91 Å
Fe ×2 at 0.1622 0.0000 0.2138; neighbours 6 O at 1.81–1.90 Å
Fe ×4 at 0.5827 0.7497 0.6981; neighbours 6 O at 1.81–1.92 Å
Co ×4 at 0.4158 0.7506 0.2090; neighbours 6 O at 1.86–1.90 Å
Co ×2 at 0.3371 0.0000 0.4776; neighbours 6 O at 1.85–1.92 Å
Co ×2 at 0.8323 0.0000 0.7018; neighbours 6 O at 1.88 Å
Co ×2 at 0.6693 0.0000 0.9871; neighbours 6 O at 1.87–1.92 Å
O ×4 at 0.4195 0.7503 0.5959; neighbours 1 Fe at 1.81 Å, 2 Co at 1.88–1.91 Å
O ×2 at 0.4799 0.0000 0.3350; neighbours 3 Co at 1.85–1.88 Å
O ×2 at 0.3298 0.0000 0.1008; neighbours 2 Co at 1.88 Å, 1 Fe at 1.90 Å, 1 Mg at 1.91 Å
O ×2 at 0.0008 0.0000 0.3194; neighbours 1 Fe at 1.81 Å, 2 Co at 1.89 Å
O ×2 at 0.0018 0.0000 0.8116; neighbours 2 Fe at 1.88 Å, 1 Co at 1.89 Å
O ×4 at 0.2600 0.7828 0.3392; neighbours 2 Co at 1.86–1.89 Å, 1 Fe at 1.88 Å
O ×2 at 0.8341 0.0000 0.1015; neighbours 3 Co at 1.86 Å
O ×2 at 0.1719 0.0000 0.6000; neighbours 2 Fe at 1.85 Å, 1 Co at 1.92 Å
O ×4 at 0.7388 0.7857 0.8345; neighbours 1 Mg at 1.88 Å, 2 Co at 1.89 Å, 1 Fe at 1.92 Å
O ×2 at 0.6648 0.0000 0.5915; neighbours 2 Fe at 1.86 Å, 1 Co at 1.88 Å
O ×4 at 0.5846 0.7480 0.0985; neighbours 1 Fe at 1.87 Å, 2 Co at 1.90 Å
O ×2 at 0.5236 0.0000 0.8354; neighbours 1 Mg at 1.89 Å, 1 Co at 1.92 Å, 2 Fe at 1.92 Å
Volume 234.1 Å³ per formula unit, formation energy -744 kcal/mol

---

CeSe2
Space group Pmc2_1 (No. 26), 24 atoms in the conventional cell
Cell: a = 5.486 Å, b = 7.035 Å, c = 16.832 Å
Ce ×2 at 0.5000 0.4959 0.5437; neighbours 8 Se at 2.92–3.15 Å
Ce ×2 at 0.5000 0.9911 0.7921; neighbours 8 Se at 2.92–3.37 Å
Ce ×2 at 0.0000 0.4992 0.2369; neighbours 8 Se at 2.93–3.17 Å
Ce ×2 at 0.0000 0.9956 0.9926; neighbours 8 Se at 2.88–3.11 Å
Se ×2 at 0.0000 0.8562 0.8274; neighbours 4 Ce at 2.93–2.96 Å
Se ×2 at 0.0000 0.3675 0.5712; neighbours 4 Ce at 2.88–2.94 Å
Se ×2 at 0.5000 0.8699 0.9617; neighbours 4 Ce at 2.92–2.98 Å
Se ×2 at 0.5000 0.3556 0.7089; neighbours 4 Ce at 2.92–2.96 Å
Se ×4 at 0.2542 0.8259 0.6373; neighbours 2 Se at 2.70–2.79 Å, 4 Ce at 3.07–3.16 Å
Se ×4 at 0.2178 0.3341 0.8971; neighbours 1 Se at 2.39 Å, 4 Ce at 3.11–3.37 Å
Volume 81.2 Å³ per formula unit, formation energy -127 kcal/mol